Relaxed crystal structures (calculated, ±5 kJ/mol per atom)

### Mg2Pb
Space group Fm-3m (No. 225), 12 atoms in the conventional cell
Cell: a = 6.770 Å
Mg ×8 at 0.7500 0.7500 0.7500; neighbours 4 Pb at 2.93 Å, 6 Mg at 3.39 Å
Pb ×4 at 0.5000 0.0000 0.5000; neighbours 8 Mg at 2.93 Å
Volume 77.6 Å³ per formula unit, formation energy -51 kJ/mol

### BaV4O9
Space group P2/c (No. 13), 28 atoms in the conventional cell
Cell: a = 7.609 Å, b = 4.960 Å, c = 9.423 Å, β = 112.52 °
Ba ×2 at 0.5000 0.3465 0.2500; neighbours 12 O at 2.74–3.11 Å
V ×4 at 0.1983 0.7476 0.3515; neighbours 6 O at 1.62–2.35 Å
V ×4 at 0.0523 0.2466 0.4456; neighbours 6 O at 1.95–2.03 Å
O ×2 at 0.0000 0.0308 0.2500; neighbours 4 V at 2.01–2.03 Å
O ×4 at 0.1787 0.9067 0.5305; neighbours 3 V at 1.92–2.00 Å, 1 Ba at 2.82 Å
O ×4 at 0.0909 0.4216 0.6504; neighbours 4 V at 1.94–2.35 Å, 1 Ba at 3.11 Å
O ×4 at 0.3913 0.1233 0.8466; neighbours 1 V at 1.62 Å, 2 Ba at 2.74–3.00 Å
O ×4 at 0.2746 0.5660 0.9397; neighbours 2 V at 1.75–1.95 Å, 2 Ba at 2.94–2.97 Å
Volume 164.2 Å³ per formula unit, formation energy -3642 kJ/mol

### NiLa2O3F2
Space group Cccm (No. 66), 32 atoms in the conventional cell
Cell: a = 5.783 Å, b = 12.844 Å, c = 5.620 Å
La ×8 at 0.7824 0.3911 0.5000; neighbours 6 O at 2.35–3.00 Å, 4 F at 2.44–2.94 Å
Ni ×4 at 0.2500 0.2500 0.5000; neighbours 4 O at 2.03 Å, 2 F at 2.17 Å
O ×8 at 0.0000 0.2712 0.2500; neighbours 2 Ni at 2.03 Å, 4 La at 2.43–3.00 Å
O ×4 at 0.5000 0.0000 0.2500; neighbours 4 La at 2.35 Å
F ×8 at 0.1378 0.0888 0.5000; neighbours 1 Ni at 2.17 Å, 4 La at 2.44–2.94 Å
Volume 104.4 Å³ per formula unit, formation energy -2555 kJ/mol

### Ca4N4S
Space group Pnma (No. 62), 36 atoms in the conventional cell
Cell: a = 11.579 Å, b = 3.542 Å, c = 14.565 Å
Ca ×4 at 0.6193 0.7500 0.6671; neighbours 4 N at 2.35–2.48 Å
Ca ×4 at 0.3839 0.7500 0.5421; neighbours 6 N at 2.48–2.76 Å
Ca ×4 at 0.8719 0.7500 0.3695; neighbours 5 N at 2.33–2.80 Å, 1 S at 2.76 Å
Ca ×4 at 0.6348 0.7500 0.2645; neighbours 5 N at 2.40–2.63 Å
S ×4 at 0.8917 0.7500 0.5582; neighbours 2 N at 1.52 Å, 1 Ca at 2.76 Å
N ×4 at 0.2355 0.7500 0.6899; neighbours 6 Ca at 2.33–2.76 Å
N ×4 at 0.4962 0.7500 0.3866; neighbours 6 Ca at 2.35–2.61 Å
N ×4 at 0.7624 0.7500 0.5408; neighbours 1 S at 1.52 Å, 4 Ca at 2.48–2.80 Å
N ×4 at 0.9525 0.7500 0.6508; neighbours 1 S at 1.52 Å, 4 Ca at 2.63–2.71 Å
Volume 149.4 Å³ per formula unit, formation energy -627 kJ/mol

### SnH4
Space group C2/c (No. 15), 20 atoms in the conventional cell
Cell: a = 8.750 Å, b = 4.510 Å, c = 8.674 Å, β = 118.72 °
Sn ×4 at 0.0000 0.0642 0.7500; neighbours 4 H at 1.70 Å
H ×8 at 0.8233 0.8460 0.6971; neighbours 1 Sn at 1.70 Å
H ×8 at 0.0383 0.2831 0.9247; neighbours 1 Sn at 1.70 Å
Volume 75.0 Å³ per formula unit, formation energy 135 kJ/mol

### NaAl3Cr2O14
Space group P1 (No. 1), 20 atoms in the conventional cell
Cell: a = 6.767 Å, b = 6.832 Å, c = 7.015 Å, α = 62.04 °, β = 62.83 °, γ = 62.26 °
Na ×1 at 0.9876 0.0186 0.9867; neighbours 12 O at 2.43–3.03 Å
Al ×1 at 0.5071 0.0014 0.9825; neighbours 6 O at 1.82–1.95 Å
Al ×1 at 0.9924 0.0259 0.5048; neighbours 6 O at 1.80–1.94 Å
Al ×1 at 0.9927 0.4881 0.0084; neighbours 6 O at 1.83–1.97 Å
Cr ×1 at 0.3140 0.3196 0.3104; neighbours 4 O at 1.58–1.71 Å
Cr ×1 at 0.6861 0.6725 0.6992; neighbours 4 O at 1.58–1.74 Å
O ×1 at 0.4300 0.4210 0.3790; neighbours 1 Cr at 1.58 Å
O ×1 at 0.5919 0.5960 0.5852; neighbours 1 Cr at 1.58 Å
O ×1 at 0.5238 0.1257 0.1721; neighbours 1 Cr at 1.71 Å, 1 Al at 1.95 Å, 1 Na at 2.67 Å
O ×1 at 0.1442 0.1706 0.5405; neighbours 1 Cr at 1.68 Å, 1 Al at 1.87 Å, 1 Na at 2.64 Å
O ×1 at 0.1628 0.5328 0.1336; neighbours 1 Cr at 1.67 Å, 1 Al at 1.92 Å, 1 Na at 2.78 Å
O ×1 at 0.4647 0.8480 0.8435; neighbours 1 Cr at 1.67 Å, 1 Al at 1.90 Å, 1 Na at 2.72 Å
O ×1 at 0.8921 0.8120 0.4963; neighbours 1 Cr at 1.74 Å, 1 Al at 1.91 Å, 1 Na at 3.03 Å
O ×1 at 0.8258 0.4420 0.8732; neighbours 1 Cr at 1.65 Å, 1 Al at 1.97 Å, 1 Na at 2.43 Å
O ×1 at 0.9088 0.2469 0.2578; neighbours 2 Al at 1.80–1.83 Å, 1 Na at 2.72 Å
O ×1 at 0.2472 0.2482 0.9172; neighbours 2 Al at 1.84 Å, 1 Na at 2.62 Å
O ×1 at 0.2693 0.9427 0.2610; neighbours 2 Al at 1.89–1.94 Å, 1 Na at 3.02 Å
O ×1 at 0.0625 0.7416 0.7361; neighbours 2 Al at 1.88–1.93 Å, 1 Na at 2.89 Å
O ×1 at 0.7541 0.7467 0.0691; neighbours 2 Al at 1.83–1.85 Å, 1 Na at 2.68 Å
O ×1 at 0.7429 0.0997 0.7436; neighbours 2 Al at 1.82 Å, 1 Na at 2.61 Å
Volume 241.4 Å³ per formula unit, formation energy -3243 kJ/mol